## Relaxed crystal structures (calculated, ±0.05 eV/atom)

Rb3Yb
Space group P6_3/mmc (No. 194), 8 atoms in the conventional cell
Cell: a = 9.370 Å, c = 7.666 Å
Rb ×6; neighbours 8 Rb at 4.56–4.81 Å, 4 Yb at 4.65–4.69 Å
Yb ×2; neighbours 12 Rb at 4.65–4.69 Å
Volume 291.4 Å³ per formula unit, formation energy 0.148 eV/atom

RbYb3
Space group Pm-3m (No. 221), 4 atoms in the conventional cell
Cell: a = 5.844 Å
Rb ×1; neighbours 12 Yb at 4.13 Å
Yb ×3; neighbours 4 Rb at 4.13 Å, 8 Yb at 4.13 Å
Volume 199.5 Å³ per formula unit, formation energy 0.205 eV/atom

* * *

## Relaxed crystal structures (±1.2 kcal/mol per atom)

Rb3Zr
Space group Pm-3m (No. 221), 4 atoms in the conventional cell
Cell: a = 6.132 Å
Rb ×3 at 0.0000 0.5000 0.5000; neighbours 8 Rb at 4.34 Å, 4 Zr at 4.34 Å
Zr ×1 at 0.0000 0.0000 0.0000; neighbours 12 Rb at 4.34 Å
Volume 230.6 Å³ per formula unit, formation energy 103 kcal/mol
Same arrangement of atoms: Sr3Eu, ZnAl3, VPd3, MgAu3

Re
Space group P6_3/mmc (No. 194), 4 atoms in the conventional cell
Cell: a = 2.760 Å, c = 8.874 Å
Re ×2 at 0.0000 0.0000 0.0000; neighbours 12 Re at 2.73–2.76 Å
Re ×2 at 0.3333 0.6667 0.2500; neighbours 12 Re at 2.73–2.76 Å
Volume 14.6 Å³ per formula unit, formation energy 0 kcal/mol
Same arrangement of atoms: Eu, Ac, Tm, Gd

Ta2ReRh
Space group Fm-3m (No. 225), 16 atoms in the conventional cell
Cell: a = 6.341 Å
Ta ×8 at 0.7500 0.2500 0.7500; neighbours 4 Rh at 2.75 Å, 4 Re at 2.75 Å, 6 Ta at 3.17 Å
Re ×4 at 0.0000 0.0000 0.0000; neighbours 8 Ta at 2.75 Å, 6 Rh at 3.17 Å
Rh ×4 at 0.0000 0.5000 0.0000; neighbours 8 Ta at 2.75 Å, 6 Re at 3.17 Å
Volume 63.7 Å³ per formula unit, formation energy -33 kcal/mol
Same arrangement of atoms: MnTcGa2, NaPd2Tl, Hf2VTc, HoTmAg2

Ti2ReRh
Space group Fm-3m (No. 225), 16 atoms in the conventional cell
Cell: a = 6.170 Å
Ti ×8 at 0.7500 0.7500 0.7500; neighbours 4 Re at 2.67 Å, 4 Rh at 2.67 Å, 6 Ti at 3.09 Å
Re ×4 at 0.0000 0.0000 0.0000; neighbours 8 Ti at 2.67 Å, 6 Rh at 3.09 Å
Rh ×4 at 0.5000 0.5000 0.5000; neighbours 8 Ti at 2.67 Å, 6 Re at 3.09 Å
Volume 58.7 Å³ per formula unit, formation energy -57 kcal/mol
Same arrangement of atoms: Ta2FeRu, Ta2MoW, Gd2IrAg, YErAg2

V2ReRh
Space group P4/mmm (No. 123), 4 atoms in the conventional cell
Cell: a = 4.211 Å, c = 3.094 Å
V ×2 at 0.5000 0.0000 0.0000; neighbours 4 Re at 2.61 Å, 4 Rh at 2.61 Å, 6 V at 2.98–3.09 Å
Re ×1 at 0.5000 0.5000 0.5000; neighbours 8 V at 2.61 Å, 4 Rh at 2.98 Å, 2 Re at 3.09 Å
Rh ×1 at 0.0000 0.0000 0.5000; neighbours 8 V at 2.61 Å, 4 Re at 2.98 Å, 2 Rh at 3.09 Å
Volume 54.8 Å³ per formula unit, formation energy -25 kcal/mol
Same arrangement of atoms: MoMn2Rh, Hf2MoPt, LiTi2Os, Nb2MoOs

Re3Ru
Space group P6_3/mmc (No. 194), 8 atoms in the conventional cell
Cell: a = 5.497 Å, c = 4.375 Å
Re ×6 at 0.1650 0.3299 0.2500; neighbours 8 Re at 2.69–2.78 Å, 4 Ru at 2.71–2.75 Å
Ru ×2 at 0.3333 0.6667 0.7500; neighbours 12 Re at 2.71–2.75 Å
Volume 57.2 Å³ per formula unit, formation energy -4 kcal/mol
Same arrangement of atoms: SrLa3, Lu3Sc, Ac3Tm, HgSn3